Crystal structures of SnGeO3 (computed, ±0.8 kcal/mol)

a) P2/c, 79.0 Å³ per formula unit, energy above the lowest 0.0 kcal/mol
   Sn: 4 O at 2.05–2.85 Å
   Ge: 4 O at 1.70–1.76 Å
   O: 1 to 2 Ge at 1.70–1.76 Å, 0 to 2 Sn at 2.05–2.85 Å
b) R-3, 76.4 Å³ per formula unit, energy above the lowest 14.3 kcal/mol
   Sn: 6 O at 2.05 Å
   Ge: 3 O at 1.97 Å
   O: 1 Ge at 1.97 Å, 2 Sn at 2.05 Å
c) P1, 60.4 Å³ per formula unit, energy above the lowest 19.3 kcal/mol
   Sn: 8 O at 2.34–2.77 Å
   Ge: 5 O at 1.72–1.91 Å
   O: 1 to 2 Ge at 1.72–1.91 Å, 2 to 4 Sn at 2.34–2.77 Å

* * *

Relaxed crystal structures (±5 kJ/mol per atom)

### SrMnGe
Space group P4/nmm (No. 129), 6 atoms in the conventional cell
Cell: a = 4.401 Å, c = 7.465 Å
Sr ×2; neighbours 5 Ge at 3.25–3.45 Å, 4 Mn at 3.32 Å, 8 Sr at 3.99–4.40 Å
Mn ×2; neighbours 4 Ge at 2.68 Å, 4 Mn at 3.11 Å, 4 Sr at 3.32 Å
Ge ×2; neighbours 4 Mn at 2.68 Å, 5 Sr at 3.25–3.45 Å
Volume 72.3 Å³ per formula unit, formation energy -141 kJ/mol
Same arrangement of atoms: NdMnGe

### Ir2H54C18P7ClF6
Space group P-1 (No. 2), 176 atoms in the conventional cell
Cell: a = 9.521 Å, b = 13.404 Å, c = 14.099 Å, α = 90.06 °, β = 107.00 °, γ = 93.03 °
P: neighbours 0 to 3 C at 1.82–1.83 Å, 0 to 1 Ir at 2.19–2.30 Å, 0 to 6 F at 1.60–1.62 Å
H: neighbours 1 C at 1.09 Å
Ir: neighbours 3 P at 2.19–2.30 Å, 1 Cl at 2.44 Å
C: neighbours 3 H at 1.09 Å, 1 P at 1.82–1.83 Å
Cl: neighbours 2 Ir at 2.44 Å
F: neighbours 1 P at 1.60–1.62 Å
Volume 859.0 Å³ per formula unit, formation energy -3748 kJ/mol

### KY3O6
Space group Cm (No. 8), 20 atoms in the conventional cell
Cell: a = 6.267 Å, b = 3.691 Å, c = 12.504 Å, β = 95.37 °
K ×2; neighbours 6 O at 2.65–3.12 Å
Y ×2; neighbours 8 O at 2.14–2.70 Å
Y ×2; neighbours 7 O at 2.25–2.58 Å
Y ×2; neighbours 7 O at 2.25–2.41 Å
O ×2; neighbours 4 Y at 2.14–2.58 Å
O ×2; neighbours 4 Y at 2.19–2.25 Å
O ×2; neighbours 1 O at 1.48 Å, 4 Y at 2.35–2.64 Å
O ×2; neighbours 3 Y at 2.41–2.48 Å, 3 K at 2.65 Å
O ×2; neighbours 3 Y at 2.27–2.31 Å, 3 K at 3.04–3.12 Å
O ×2; neighbours 1 O at 1.48 Å, 4 Y at 2.25–2.70 Å
Volume 144.0 Å³ per formula unit, formation energy -3042 kJ/mol

### La2Si2O7
Space group P2_1/c (No. 14), 44 atoms in the conventional cell
Cell: a = 6.175 Å, b = 8.622 Å, c = 16.307 Å, β = 90.75 °
La ×4; neighbours 6 O at 2.32–2.70 Å, 1 Si at 3.02 Å
La ×4; neighbours 7 O at 2.31–2.84 Å
Si ×4; neighbours 3 O at 1.65–1.75 Å, 1 La at 3.02 Å
Si ×4; neighbours 4 O at 1.57–1.71 Å
O ×4; neighbours 1 Si at 1.66 Å, 2 La at 2.38–2.45 Å
O ×4; neighbours 2 Si at 1.67–1.75 Å, 2 La at 2.70–2.84 Å
O ×4; neighbours 1 O at 1.47 Å, 1 Si at 1.71 Å, 2 La at 2.60–2.62 Å
O ×4; neighbours 1 Si at 1.60 Å, 2 La at 2.32–2.66 Å
O ×4; neighbours 1 O at 1.47 Å, 2 La at 2.51 Å
O ×4; neighbours 1 Si at 1.57 Å, 1 La at 2.31 Å
O ×4; neighbours 1 Si at 1.65 Å, 2 La at 2.34–2.43 Å
Volume 217.0 Å³ per formula unit, formation energy -2942 kJ/mol

### Nd2Rh2CuSi3
Space group Amm2 (No. 38), 16 atoms in the conventional cell
Cell: a = 4.078 Å, b = 4.075 Å, c = 17.051 Å
Nd ×2; neighbours 2 Cu at 3.11 Å, 9 Si at 3.12–3.77 Å, 4 Rh at 3.22 Å, 6 Nd at 4.08 Å
Nd ×2; neighbours 7 Si at 3.11–3.75 Å, 4 Cu at 3.12 Å, 4 Rh at 3.22 Å, 6 Nd at 4.08 Å
Cu ×2; neighbours 3 Si at 2.34–2.40 Å, 6 Nd at 3.11 Å
Si ×2; neighbours 2 Cu at 2.34 Å, 1 Si at 2.43 Å, 6 Nd at 3.11 Å
Si ×2; neighbours 4 Rh at 2.40 Å, 1 Cu at 2.40 Å, 5 Nd at 3.13–3.77 Å
Si ×2; neighbours 4 Rh at 2.40 Å, 1 Si at 2.43 Å, 5 Nd at 3.14–3.75 Å
Rh ×2; neighbours 4 Si at 2.40 Å, 4 Rh at 2.88 Å, 4 Nd at 3.22 Å
Rh ×2; neighbours 4 Si at 2.40 Å, 4 Rh at 2.88 Å, 4 Nd at 3.22 Å
Volume 141.7 Å³ per formula unit, formation energy -736 kJ/mol

### LiSnP2O7
Space group P2_1/c (No. 14), 44 atoms in the conventional cell
Cell: a = 6.808 Å, b = 8.432 Å, c = 9.942 Å, β = 110.17 °
Li ×4; neighbours 4 O at 1.80–2.30 Å
Sn ×4; neighbours 5 O at 2.06–2.11 Å
P ×4; neighbours 4 O at 1.51–1.59 Å
P ×4; neighbours 4 O at 1.47–1.64 Å
O ×4; neighbours 1 P at 1.51 Å, 1 Sn at 2.06 Å, 1 Li at 2.07 Å
O ×4; neighbours 1 P at 1.52 Å, 1 Sn at 2.11 Å, 1 Li at 2.13 Å
O ×4; neighbours 1 P at 1.51 Å, 1 Sn at 2.11 Å
O ×4; neighbours 2 P at 1.59–1.64 Å, 1 Li at 2.30 Å
O ×4; neighbours 1 P at 1.54 Å, 1 Sn at 2.07 Å
O ×4; neighbours 1 P at 1.47 Å, 1 Li at 1.80 Å
O ×4; neighbours 1 P at 1.49 Å, 1 Sn at 2.07 Å
Volume 133.9 Å³ per formula unit, formation energy -2466 kJ/mol

* * *

Crystal structures of Sr3GeO5 (±1.4 kcal/mol)

a) I4cm, 131.1 Å³ per formula unit, relative energy 3.5 kcal/mol
   Sr: 10 O at 2.69–2.90 Å
   Sr: 8 O at 2.43–2.80 Å
   Ge: 4 O at 1.74 Å
   O: 6 Sr at 2.51–2.90 Å
   O: 1 Ge at 1.74 Å, 5 Sr at 2.44–2.84 Å
   O: 1 Ge at 1.74 Å, 5 Sr at 2.43–2.88 Å

b) P4/ncc, 137.1 Å³ per formula unit, relative energy 0.0 kcal/mol
   Sr: 10 O at 2.44–3.38 Å
   Sr: 8 O at 2.46–3.18 Å
   Ge: 4 O at 1.75 Å
   O: 6 Sr at 2.44–3.09 Å
   O: 1 Ge at 1.75 Å, 5 Sr at 2.46–3.38 Å

* * *

Crystal structures of Sr2GeO4 (±1.1 kcal/mol)

A) Pna2_1, 102.8 Å³ per formula unit, energy above the lowest 0.0 kcal/mol; a = 14.228 Å, b = 5.845 Å, c = 9.890 Å
   Sr: 8 O at 2.40–3.34 Å
   Ge: 4 O at 1.73–1.77 Å
   O: 1 Ge at 1.73–1.77 Å, 3 to 5 Sr at 2.40–3.34 Å
B) P2_1/c, 102.8 Å³ per formula unit, energy above the lowest 0.1 kcal/mol; a = 5.815 Å, b = 7.181 Å, c = 11.032 Å, β = 116.8 °
   Sr: 8 O at 2.37–3.30 Å
   Ge: 4 O at 1.73–1.77 Å
   O: 1 Ge at 1.73–1.77 Å, 3 to 5 Sr at 2.37–3.30 Å

* * *

Relaxed crystal structures (±5 kJ/mol per atom)

### Sr11Ge2N10
Space group P2_1/c (No. 14), 46 atoms in the conventional cell
Cell: a = 3.807 Å, b = 14.974 Å, c = 17.134 Å, β = 101.00 °
Sr ×2 at 0.5000 0.5000 0.5000; neighbours 6 N at 2.45–3.13 Å
Sr ×4 at 0.2367 0.0202 0.2226; neighbours 6 N at 2.63–3.07 Å
Sr ×4 at 0.9714 0.2254 0.9915; neighbours 4 N at 2.50–2.64 Å
Sr ×4 at 0.2535 0.2953 0.2818; neighbours 6 N at 2.56–3.28 Å
Sr ×4 at 0.1333 0.5995 0.1175; neighbours 4 N at 2.48–2.61 Å
Sr ×4 at 0.5916 0.1094 0.6010; neighbours 3 N at 2.53–2.56 Å
Ge ×4 at 0.3581 0.6782 0.3575; neighbours 1 N at 1.80 Å
N ×4 at 0.0045 0.9262 0.0861; neighbours 1 N at 1.25 Å, 5 Sr at 2.45–3.28 Å
N ×4 at 0.8317 0.5558 0.8120; neighbours 6 Sr at 2.53–2.73 Å
N ×4 at 0.5694 0.8314 0.5413; neighbours 5 Sr at 2.50–2.57 Å
N ×4 at 0.7566 0.1189 0.8711; neighbours 1 N at 1.25 Å, 5 Sr at 2.56–3.13 Å
N ×4 at 0.7221 0.3297 0.7492; neighbours 1 Ge at 1.80 Å, 5 Sr at 2.48–3.07 Å
Volume 479.3 Å³ per formula unit, formation energy −1108 kJ/mol

### SrGeN2
Space group Pbca (No. 61), 64 atoms in the conventional cell
Cell: a = 5.345 Å, b = 10.688 Å, c = 16.007 Å
Sr ×8 at 0.2469 0.0155 0.4349; neighbours 7 N at 2.54–3.37 Å
Sr ×8 at 0.3444 0.2720 0.3135; neighbours 8 N at 2.59–3.21 Å
Ge ×8 at 0.2367 0.0150 0.1882; neighbours 4 N at 1.86 Å
Ge ×8 at 0.3171 0.2679 0.0629; neighbours 4 N at 1.86–1.89 Å
N ×8 at 0.0952 0.4759 0.2866; neighbours 2 Ge at 1.86 Å, 4 Sr at 2.55–3.21 Å
N ×8 at 0.1553 0.2810 0.4650; neighbours 2 Ge at 1.86 Å, 3 Sr at 2.61–2.92 Å
N ×8 at 0.1878 0.4271 0.0905; neighbours 2 Ge at 1.87–1.89 Å, 4 Sr at 2.54–3.19 Å
N ×8 at 0.3014 0.1819 0.1641; neighbours 2 Ge at 1.86 Å, 4 Sr at 2.59–3.37 Å
Volume 57.2 Å³ per formula unit, formation energy −261 kJ/mol

### Sr2GeN2
Space group Cmce (No. 64), 40 atoms in the conventional cell
Cell: a = 5.401 Å, b = 11.338 Å, c = 12.147 Å
Sr ×8 at 0.5000 0.3563 0.9407; neighbours 5 N at 2.55–2.71 Å
Sr ×8 at 0.0000 0.4515 0.1417; neighbours 5 N at 2.57–2.76 Å
Ge ×8 at 0.5000 0.2395 0.6803; neighbours 2 N at 1.85–1.88 Å
N ×8 at 0.5000 0.1603 0.0601; neighbours 1 Ge at 1.85 Å, 5 Sr at 2.57–2.76 Å
N ×8 at 0.0000 0.0787 0.8585; neighbours 1 Ge at 1.88 Å, 5 Sr at 2.55–2.72 Å
Volume 93.0 Å³ per formula unit, formation energy −362 kJ/mol

* * *

Crystal structures of SrCu2GeS4 (±1.2 kcal/mol)

a) I-42m, 159.8 Å³ per formula unit, relative energy 5.2 kcal/mol
   Sr: 8 S at 2.98–3.24 Å
   Cu: 4 S at 2.39 Å
   Ge: 4 S at 2.20 Å
   S: 1 Ge at 2.20 Å, 2 Cu at 2.39 Å, 2 Sr at 2.98–3.24 Å

b) P3_221, 163.9 Å³ per formula unit, relative energy 0.0 kcal/mol
   Sr: 8 S at 3.10–3.19 Å
   Cu: 4 S at 2.28–2.37 Å
   Ge: 4 S at 2.20 Å
   S: 1 Ge at 2.21 Å, 2 Cu at 2.28–2.37 Å, 2 Sr at 3.10 Å
   S: 1 Ge at 2.20 Å, 2 Cu at 2.29–2.36 Å, 2 Sr at 3.13–3.19 Å